# Distance from A to its nearest neighbours in Å of AXSi3, I4mm (calculated)

| A \ X | Co | Rh | Ir |
| --- | --- | --- | --- |
| La | 3.05 | 3.13 | 3.13 |
| Ce | 3.01 | 3.10 | 3.11 |
| Nd | 2.98 | 3.07 | 3.09 |
| Sm | 2.96 | 3.06 | 3.07 |
| Eu |  | 3.08 | 3.09 |
| Gd | 2.96 |  | 3.06 |
| Tb | 2.94 | 3.03 | 3.05 |

---

# RSi2, R = Gd, Tb, Dy and Ho, space group I4_1/amd (No. 141) (±0.05 eV per atom)

| compound | a (Å) | c (Å) | volume per formula unit (Å³) | R–Si distance (Å) | energy of formation (eV per formula unit) |
| --- | --- | --- | --- | --- | --- |
| GdSi2 | 3.980 | 14.517 | 57.5 | 3.06 | -1.74 |
| TbSi2 | 3.944 | 14.485 | 56.3 | 3.03 | -1.76 |
| DySi2 | 3.914 | 14.628 | 56.0 | 3.01 | -1.71 |
| HoSi2 | 3.890 | 14.696 | 55.6 | 3.00 | -1.67 |